Relaxed crystal structures (calculated, from a machine-learned potential, ±0.05 eV/atom)

### SnGe
Space group P6/mmm (No. 191), 2 atoms in the conventional cell
Cell: a = 3.058 Å, c = 5.628 Å
Sn ×1; neighbours 2 Ge at 2.81 Å, 6 Sn at 3.06 Å
Ge ×1; neighbours 2 Sn at 2.81 Å
Volume 45.6 Å³ per formula unit, formation energy 0.264 eV/atom

### Li2Co2FeO6
Space group Cmc2_1 (No. 36), 44 atoms in the conventional cell
Cell: a = 8.400 Å, b = 4.797 Å, c = 9.589 Å
Li ×8; neighbours 6 O at 2.04–2.15 Å
Fe ×4; neighbours 6 O at 1.86–1.92 Å
Co ×8; neighbours 6 O at 1.88–1.92 Å
O ×4; neighbours 1 Fe at 1.87 Å, 2 Co at 1.92 Å, 2 Li at 2.07 Å
O ×4; neighbours 1 Fe at 1.86 Å, 2 Co at 1.91 Å, 2 Li at 2.14 Å
O ×8; neighbours 2 Co at 1.89 Å, 1 Fe at 1.91 Å, 2 Li at 2.14 Å
O ×8; neighbours 2 Co at 1.88–1.90 Å, 1 Fe at 1.92 Å, 2 Li at 2.04–2.12 Å
Volume 96.6 Å³ per formula unit, formation energy −1.608 eV/atom

### Na8Ca3SnSi3S3O24
Space group P1 (No. 1), 126 atoms in the conventional cell
Cell: a = 9.064 Å, b = 9.217 Å, c = 21.824 Å, α = 89.78 °, β = 89.43 °, γ = 60.62 °
Na: neighbours 6 to 9 O at 2.17–3.05 Å
Ca: neighbours 6 to 8 O at 2.16–3.08 Å
Si: neighbours 4 O at 1.58–1.70 Å
Sn: neighbours 6 O at 1.96–2.34 Å
S: neighbours 4 O at 1.44–1.51 Å
O: neighbours 0 to 1 S at 1.44–1.51 Å, 0 to 2 Ca at 2.16–3.08 Å, 1 to 4 Na at 2.17–3.05 Å, 0 to 1 Si at 1.58–1.70 Å, 0 to 1 Sn at 1.96–2.34 Å
Volume 529.5 Å³ per formula unit, formation energy −2.461 eV/atom

### C2AsS2O3F9
Space group Pnma (No. 62), 68 atoms in the conventional cell
Cell: a = 7.306 Å, b = 7.642 Å, c = 16.237 Å
As ×4; neighbours 5 F at 1.69–1.72 Å, 1 O at 1.94 Å
C ×8; neighbours 2 F at 1.30 Å, 2 S at 1.88–1.91 Å
S ×4; neighbours 2 O at 1.42 Å, 2 C at 1.88 Å
S ×4; neighbours 1 O at 1.54 Å, 2 C at 1.91 Å
O ×4; neighbours 1 S at 1.42 Å
O ×4; neighbours 1 S at 1.54 Å, 1 As at 1.94 Å
O ×4; neighbours 1 S at 1.42 Å
F ×8; neighbours 1 As at 1.72 Å
F ×8; neighbours 1 C at 1.30 Å
F ×4; neighbours 1 As at 1.69 Å
F ×8; neighbours 1 C at 1.31 Å
F ×8; neighbours 1 As at 1.70 Å
Volume 226.6 Å³ per formula unit, formation energy −1.475 eV/atom

### As5Te7I
Space group Cm (No. 8), 26 atoms in the conventional cell
Cell: a = 14.566 Å, b = 3.972 Å, c = 13.806 Å, β = 110.70 °
Te ×2; neighbours 3 As at 2.69–2.78 Å
Te ×2; neighbours 3 As at 2.64–2.92 Å
Te ×2; neighbours 2 As at 2.70 Å
Te ×2; neighbours 3 As at 2.70–3.07 Å
Te ×2; neighbours 3 As at 2.67–2.91 Å
Te ×2; neighbours 3 As at 2.67–2.87 Å
Te ×2; neighbours 3 As at 2.69–2.81 Å
As ×2; neighbours 5 Te at 2.69–2.91 Å, 1 I at 3.08 Å
As ×2; neighbours 3 Te at 2.67–2.78 Å, 2 I at 2.99 Å
As ×2; neighbours 6 Te at 2.67–3.07 Å
As ×2; neighbours 3 Te at 2.69 Å
As ×2; neighbours 3 Te at 2.64–2.70 Å
I ×2; neighbours 3 As at 2.99–3.08 Å
Volume 373.6 Å³ per formula unit, formation energy −0.017 eV/atom

### Sr2CuBiO6
Space group Fm-3m (No. 225), 40 atoms in the conventional cell
Cell: a = 8.000 Å
Sr ×8; neighbours 12 O at 2.83 Å
Cu ×4; neighbours 6 O at 1.94 Å
Bi ×4; neighbours 6 O at 2.06 Å
O ×24; neighbours 1 Cu at 1.94 Å, 1 Bi at 2.06 Å, 4 Sr at 2.83 Å
Volume 128.0 Å³ per formula unit, formation energy −1.757 eV/atom
Same arrangement of atoms: Ba2PuTiO6, K2NaErCl6, Cs2KPrI6, Cs2AuSbI6

* * *

ZnSnGe2O6 polymorphs (±1.5 kcal/mol)

A) P2_1/c, 143.6 Å³ per formula unit, energy above the lowest 18.8 kcal/mol; a = 11.906 Å, b = 9.425 Å, c = 5.212 Å, β = 100.8 °
   Zn: 3 O at 1.86–2.14 Å, 1 Sn at 2.65 Å
   Sn: 4 O at 1.98–2.30 Å, 1 Zn at 2.65 Å
   Ge: 4 O at 1.68–1.82 Å
   O: 1 to 2 Ge at 1.68–1.82 Å, 0 to 1 Zn at 1.86–2.14 Å, 0 to 2 Sn at 1.98–2.30 Å

B) C2/c, 143.6 Å³ per formula unit, energy above the lowest 0.0 kcal/mol; a = 10.939 Å, b = 9.962 Å, c = 5.593 Å, β = 109.5 °
   Zn: 4 O at 1.94–2.00 Å
   Sn: 4 O at 2.12–2.28 Å
   Ge: 4 O at 1.72–1.76 Å
   O: 1 to 2 Ge at 1.72–1.76 Å, 0 to 1 Zn at 1.94–2.00 Å, 0 to 1 Sn at 2.12–2.28 Å

* * *

Relaxed crystal structures (±5 kJ/mol per atom)

MgSnGe2O6
Space group C2/c (No. 15), 40 atoms in the conventional cell
Cell: a = 9.963 Å, b = 10.032 Å, c = 5.190 Å, β = 99.46 °
Mg ×4 at 0.0000 0.7012 0.2500; neighbours 6 O at 1.97–2.40 Å
Sn ×4 at 0.0000 0.1196 0.2500; neighbours 4 O at 2.13–2.28 Å
Ge ×8 at 0.2026 0.4004 0.2954; neighbours 4 O at 1.71–1.81 Å
O ×8 at 0.1605 0.5514 0.1079; neighbours 2 Ge at 1.81 Å, 1 Mg at 2.40 Å
O ×8 at 0.0978 0.7130 0.6106; neighbours 1 Ge at 1.72 Å, 1 Mg at 1.97 Å, 1 Sn at 2.13 Å
O ×8 at 0.8648 0.8381 0.3596; neighbours 1 Ge at 1.71 Å, 1 Mg at 2.07 Å, 1 Sn at 2.28 Å
Volume 127.9 Å³ per formula unit, formation energy -1965 kJ/mol

NiHO2
Space group Cm (No. 8), 8 atoms in the conventional cell
Cell: a = 5.256 Å, b = 2.798 Å, c = 4.604 Å, β = 104.66 °
Ni ×2 at 0.0382 0.0000 0.9976; neighbours 6 O at 1.87–2.09 Å
H ×2 at 0.0554 0.5000 0.5472; neighbours 1 O at 1.02 Å
O ×2 at 0.4346 0.0000 0.2120; neighbours 3 Ni at 1.87–2.07 Å
O ×2 at 0.1389 0.5000 0.7732; neighbours 1 H at 1.02 Å, 3 Ni at 1.89–2.09 Å
Volume 32.7 Å³ per formula unit, formation energy -397 kJ/mol

BaSrTbHfO6
Space group F-43m (No. 216), 40 atoms in the conventional cell
Cell: a = 8.398 Å
Ba ×4 at 0.7500 0.2500 0.7500; neighbours 12 O at 2.97 Å
Sr ×4 at 0.7500 0.7500 0.7500; neighbours 12 O at 2.97 Å
Tb ×4 at 0.0000 0.0000 0.0000; neighbours 6 O at 2.13 Å
Hf ×4 at 0.0000 0.0000 0.5000; neighbours 6 O at 2.07 Å
O ×24 at 0.7463 0.0000 0.0000; neighbours 1 Hf at 2.07 Å, 1 Tb at 2.13 Å, 2 Sr at 2.97 Å, 2 Ba at 2.97 Å
Volume 148.1 Å³ per formula unit, formation energy -3371 kJ/mol
Same arrangement of atoms: NaBaPrSbO6, CaTiSnNbO6, CaEuInFeO6, NaPrHfTiO6

NaAgCd2
Space group Fm-3m (No. 225), 16 atoms in the conventional cell
Cell: a = 6.836 Å
Na ×4 at 0.5000 0.0000 0.5000; neighbours 8 Cd at 2.96 Å, 6 Ag at 3.42 Å
Cd ×8 at 0.2500 0.7500 0.7500; neighbours 4 Ag at 2.96 Å, 4 Na at 2.96 Å, 6 Cd at 3.42 Å
Ag ×4 at 0.0000 0.0000 0.5000; neighbours 8 Cd at 2.96 Å, 6 Na at 3.42 Å
Volume 79.9 Å³ per formula unit, formation energy -12 kJ/mol
Same arrangement of atoms: FeNi2Ga, Ta2VRe, CrRu2Ga, Sr2UNi

BeTiPt2
Space group Immm (No. 71), 8 atoms in the conventional cell
Cell: a = 3.702 Å, b = 4.082 Å, c = 7.152 Å
Ti ×2 at 0.0000 0.5000 0.0000; neighbours 8 Pt at 2.63–2.66 Å, 4 Be at 2.76 Å, 2 Ti at 3.70 Å
Be ×2 at 0.5000 0.0000 0.0000; neighbours 8 Pt at 2.49–2.80 Å, 4 Ti at 2.76 Å
Pt ×4 at 0.0000 0.0000 0.2320; neighbours 4 Be at 2.49–2.80 Å, 4 Ti at 2.63–2.66 Å, 5 Pt at 2.77–3.32 Å
Volume 54.0 Å³ per formula unit, formation energy -298 kJ/mol

LiCoPt3O6
Space group Pm (No. 6), 11 atoms in the conventional cell
Cell: a = 6.270 Å, b = 2.972 Å, c = 6.590 Å, β = 97.91 °
Li ×1 at 0.2687 0.5000 0.7615; neighbours 3 O at 1.82–2.02 Å
Co ×1 at 0.4658 0.0000 0.4446; neighbours 5 O at 1.91–2.11 Å
Pt ×1 at 0.0024 0.0000 0.0217; neighbours 4 O at 1.97–2.12 Å
Pt ×1 at 0.5259 0.5000 0.0403; neighbours 4 O at 2.00–2.04 Å
Pt ×1 at 0.9677 0.5000 0.5009; neighbours 6 O at 1.98–2.07 Å
O ×1 at 0.0498 0.0000 0.7172; neighbours 2 Li at 2.02 Å, 3 Pt at 2.07 Å
O ×1 at 0.9133 0.0000 0.3012; neighbours 3 Pt at 1.98 Å
O ×1 at 0.6894 0.0000 0.9301; neighbours 3 Pt at 1.97–2.00 Å
O ×1 at 0.3373 0.0000 0.1310; neighbours 3 Pt at 2.04–2.12 Å, 1 Co at 2.11 Å
O ×1 at 0.2823 0.5000 0.4880; neighbours 1 Li at 1.82 Å, 2 Co at 1.92 Å, 1 Pt at 1.99 Å
O ×1 at 0.6536 0.5000 0.5073; neighbours 2 Co at 1.91 Å, 1 Pt at 1.98 Å
Volume 121.6 Å³ per formula unit, formation energy -780 kJ/mol

CeIr3Si2
Space group P6/mmm (No. 191), 6 atoms in the conventional cell
Cell: a = 5.551 Å, c = 3.676 Å
Ce ×1 at 0.0000 0.0000 0.0000; neighbours 6 Si at 3.21 Å, 12 Ir at 3.33 Å, 2 Ce at 3.68 Å
Si ×2 at 0.6667 0.3333 0.0000; neighbours 6 Ir at 2.44 Å, 3 Ce at 3.21 Å
Ir ×3 at 0.5000 0.0000 0.5000; neighbours 4 Si at 2.44 Å, 4 Ir at 2.78 Å, 4 Ce at 3.33 Å
Volume 98.1 Å³ per formula unit, formation energy -538 kJ/mol
Same arrangement of atoms: LaPt3Al2, NdRh3Si2, LaIr3Ge2, NdPt3Al2

CuMn3N
Space group I4mm (No. 107), 10 atoms in the conventional cell
Cell: a = 3.866 Å, c = 7.940 Å
Mn ×2 at 0.5000 0.5000 0.0560; neighbours 1 N at 1.98 Å, 8 Mn at 2.72–2.82 Å, 4 Cu at 2.74 Å
Mn ×4 at 0.5000 0.0000 0.7977; neighbours 2 N at 1.93 Å, 8 Mn at 2.72–2.82 Å, 4 Cu at 2.74–2.80 Å
Cu ×2 at 0.0000 0.0000 0.0420; neighbours 1 N at 2.10 Å, 12 Mn at 2.74–2.80 Å
N ×2 at 0.5000 0.5000 0.8065; neighbours 5 Mn at 1.93–1.98 Å, 1 Cu at 2.10 Å
Volume 59.3 Å³ per formula unit, formation energy -53 kJ/mol
Same arrangement of atoms: Gd3InC

* * *

Isostructural ZFe6Sn4Ge2, Z = Tb, Dy, Ho and Er, P6/mmm (No. 191) (±0.05 eV/atom)

| compound | a (Å) | c (Å) | volume per formula unit (Å³) | Z–Sn distance (Å) | formation energy (eV/atom) |
| --- | --- | --- | --- | --- | --- |
| TbFe6Sn4Ge2 | 5.280 | 8.664 | 209.2 | 2.92 | -0.225 |
| DyFe6Sn4Ge2 | 5.276 | 8.654 | 208.6 | 2.91 | -0.226 |
| HoFe6Sn4Ge2 | 5.271 | 8.648 | 208.1 | 2.91 | -0.226 |
| ErFe6Sn4Ge2 | 5.267 | 8.640 | 207.6 | 2.90 | -0.225 |

* * *

Na3SnSi2GePO12 polymorphs (±13 kJ/mol)

A) P1, 236.9 Å³ per formula unit, relative energy 2.6 kJ/mol
   Na: 6 to 9 O at 2.25–3.03 Å
   Si: 4 O at 1.59–1.65 Å
   Sn: 6 O at 1.93–2.18 Å
   Ge: 6 O at 1.77–2.12 Å
   P: 4 O at 1.52–1.55 Å
   O: 0 to 1 Si at 1.59–1.65 Å, 0 to 1 Ge at 1.77–2.12 Å, 0 to 3 Na at 2.25–3.03 Å, 0 to 1 Sn at 1.93–2.18 Å, 0 to 1 P at 1.52–1.55 Å

B) P1, 236.1 Å³ per formula unit, relative energy 0.0 kJ/mol
   Na: 6 to 8 O at 2.23–2.93 Å
   Si: 4 O at 1.59–1.66 Å
   Sn: 6 O at 1.93–2.16 Å
   Ge: 6 O at 1.79–2.09 Å
   P: 4 O at 1.51–1.55 Å
   O: 0 to 1 P at 1.51–1.55 Å, 0 to 1 Sn at 1.93–2.16 Å, 0 to 3 Na at 2.23–2.93 Å, 0 to 1 Si at 1.59–1.66 Å, 0 to 1 Ge at 1.79–2.09 Å

* * *

Isostructural RSnGe, R = Gd, Tb, Dy, Ho, Er and Tm, Cmcm (No. 63) (±1.2 kcal/mol per atom)

compound  a (Å)  b (Å)   c (Å)  R–Ge distance (Å)  formation energy from the elements (kcal/mol)
GdSnGe    4.248  16.469  4.031  3.02               -51
TbSnGe    4.237  16.282  4.022  3.00               -51
DySnGe    4.224  16.167  4.025  3.00               -50
HoSnGe    4.212  16.076  4.020  2.99               -50
ErSnGe    4.199  15.987  4.015  2.98               -50
TmSnGe    4.194  15.923  4.003  2.97               -48